# Crystal structures (calculated, ±0.03 eV/atom)

### Sr2PrO4
Space group Pbam (No. 55), 14 atoms in the conventional cell
Cell: a = 6.092 Å, b = 10.240 Å, c = 3.577 Å
Sr ×4 at 0.5651 0.8207 0.5000
Pr ×2 at 0.5000 0.5000 0.0000
O ×4 at 0.6409 0.3070 0.0000
O ×4 at 0.7746 0.0442 0.5000
Volume 111.6 Å³ per formula unit, formation energy -3.219 eV/atom

### Na2AlInSiS2O12
Space group P1 (No. 1), 114 atoms in the conventional cell
Cell: a = 8.586 Å, b = 8.587 Å, c = 21.944 Å, α = 89.66 °, β = 89.98 °, γ = 60.70 °
Na: neighbours 5 to 9 O at 2.20–3.05 Å
Al: neighbours 5 to 6 O at 1.73–2.16 Å
In: neighbours 6 O at 1.98–2.43 Å
Si: neighbours 4 O at 1.59–1.65 Å
S: neighbours 4 O at 1.44–1.49 Å
O: neighbours 0 to 1 S at 1.44–1.49 Å, 0 to 1 Al at 1.73–2.16 Å, 0 to 3 Na at 2.20–3.05 Å, 0 to 1 Si at 1.59–1.65 Å, 0 to 1 In at 1.98–2.43 Å
Volume 235.1 Å³ per formula unit, formation energy -2.238 eV/atom

### YBiGeO5
Space group Pbca (No. 61), 64 atoms in the conventional cell
Cell: a = 5.317 Å, b = 15.178 Å, c = 11.020 Å
Y ×8 at 0.5095 0.5530 0.6408
Ge ×8 at 0.5076 0.9028 0.5961
Bi ×8 at 0.9552 0.7375 0.6476
O ×8 at 0.7490 0.6521 0.7641
O ×8 at 0.8588 0.9784 0.8102
O ×8 at 0.8028 0.9366 0.5423
O ×8 at 0.8134 0.6250 0.5274
O ×8 at 0.5602 0.8004 0.6686
Volume 111.2 Å³ per formula unit, formation energy -2.469 eV/atom